## Relaxed crystal structures (computed, ±0.05 eV per atom)

### KLiNi2H3Se2O10
Space group P1 (No. 1), 19 atoms in the conventional cell
Cell: a = 5.530 Å, b = 5.760 Å, c = 7.681 Å, α = 110.35 °, β = 94.23 °, γ = 112.02 °
K ×1 at 0.5782 0.0638 0.5108; neighbours 10 O at 2.59–3.44 Å
Li ×1 at 0.0253 0.8219 0.3652; neighbours 4 O at 1.87–2.16 Å
Ni ×1 at 0.0037 0.5164 0.0134; neighbours 6 O at 1.98–2.30 Å
Ni ×1 at 0.5045 0.9955 0.0014; neighbours 6 O at 2.01–2.16 Å
H ×1 at 0.6360 0.4737 0.2060; neighbours 1 O at 0.96 Å
H ×1 at 0.3034 0.4632 0.7664; neighbours 1 O at 0.98 Å
H ×1 at 0.4634 0.4976 0.9654; neighbours 1 O at 1.02 Å
Se ×1 at 0.9237 0.8116 0.7312; neighbours 4 O at 1.63–1.66 Å
Se ×1 at 0.1143 0.2281 0.2680; neighbours 4 O at 1.68–1.94 Å
O ×1 at 0.7820 0.7041 0.5074; neighbours 1 Se at 1.63 Å, 1 Li at 1.87 Å, 2 K at 2.70–3.44 Å
O ×1 at 0.1829 0.2498 0.4907; neighbours 1 Se at 1.68 Å, 1 Li at 2.09 Å, 2 K at 2.79–3.14 Å
O ×1 at 0.2502 0.9447 0.7612; neighbours 1 Se at 1.64 Å, 1 Ni at 2.10 Å, 1 K at 2.82 Å
O ×1 at 0.8191 0.5475 0.7871; neighbours 1 Se at 1.63 Å, 1 Ni at 2.05 Å, 1 K at 2.59 Å
O ×1 at 0.7793 0.0462 0.2143; neighbours 1 Se at 1.68 Å, 1 Ni at 2.01 Å, 1 K at 2.59 Å
O ×1 at 0.1581 0.5485 0.2744; neighbours 1 Se at 1.75 Å, 1 Li at 1.92 Å, 1 Ni at 2.04 Å, 1 K at 2.82 Å
O ×1 at 0.6366 0.4027 0.0725; neighbours 1 H at 0.96 Å, 2 Ni at 2.02 Å
O ×1 at 0.3433 0.5610 0.9053; neighbours 2 H at 0.98–1.02 Å, 2 Ni at 2.07–2.13 Å
O ×1 at 0.8269 0.0485 0.8539; neighbours 1 Se at 1.66 Å, 2 Ni at 2.16–2.30 Å, 1 K at 2.93 Å
O ×1 at 0.1954 0.9200 0.1413; neighbours 1 Se at 1.94 Å, 2 Ni at 1.98–2.07 Å, 1 Li at 2.16 Å, 1 K at 3.06 Å
Volume 206.7 Å³ per formula unit, formation energy -22.86 eV per formula unit

### KLi2H3O3
Space group P2_1/m (No. 11), 18 atoms in the conventional cell
Cell: a = 5.694 Å, b = 5.040 Å, c = 5.993 Å, β = 102.82 °
K ×2 at 0.6572 0.7500 0.7708; neighbours 11 O at 2.77–3.32 Å
Li ×4 at 0.1514 0.0044 0.6834; neighbours 4 O at 1.88–2.00 Å
H ×2 at 0.2755 0.7500 0.3896; neighbours 1 O at 0.97 Å
H ×2 at 0.4717 0.7500 0.1537; neighbours 1 O at 0.97 Å
H ×2 at 0.1141 0.7500 0.0536; neighbours 1 O at 0.96 Å
O ×2 at 0.1163 0.7500 0.4219; neighbours 1 H at 0.97 Å, 4 Li at 1.96–2.00 Å, 3 K at 3.16–3.32 Å
O ×2 at 0.5891 0.7500 0.2980; neighbours 1 H at 0.97 Å, 2 Li at 1.91 Å, 4 K at 2.77–3.27 Å
O ×2 at 0.1754 0.7500 0.9168; neighbours 1 H at 0.96 Å, 2 Li at 1.88 Å, 4 K at 2.89–3.16 Å
Volume 83.8 Å³ per formula unit, formation energy -15.10 eV per formula unit

### KLi2H3O3
Space group P2_1 (No. 4), 18 atoms in the conventional cell
Cell: a = 5.016 Å, b = 5.535 Å, c = 7.017 Å, β = 91.04 °
K ×2 at 0.7139 0.3052 0.5079; neighbours 7 O at 2.56–3.45 Å, 3 H at 2.66–2.87 Å
Li ×2 at 0.8873 0.5527 0.8593; neighbours 4 O at 1.83–2.04 Å
Li ×2 at 0.8447 0.9500 0.8666; neighbours 4 O at 1.88–2.04 Å
H ×2 at 0.3420 0.1872 0.8004; neighbours 1 K at 2.87 Å
H ×2 at 0.2789 0.2339 0.7105; neighbours 2 K at 2.66–2.83 Å
H ×2 at 0.2873 0.7696 0.9445; neighbours 1 O at 0.97 Å
O ×2 at 0.5930 0.7209 0.7794; neighbours 1 O at 1.53 Å, 2 Li at 1.83–1.88 Å, 2 K at 2.56–3.05 Å
O ×2 at 0.8104 0.7767 0.6348; neighbours 1 O at 1.53 Å, 2 Li at 1.89–2.04 Å, 4 K at 2.61–3.09 Å
O ×2 at 0.1230 0.7536 0.0139; neighbours 1 H at 0.97 Å, 4 Li at 1.88–2.04 Å, 1 K at 3.45 Å
Volume 97.4 Å³ per formula unit, formation energy -10.50 eV per formula unit

### KLi2H3O3
Space group P2_1/m (No. 11), 18 atoms in the conventional cell
Cell: a = 5.033 Å, b = 5.526 Å, c = 7.069 Å, β = 91.94 °
K ×2 at 0.7194 0.2500 0.5064; neighbours 8 O at 2.54–3.46 Å, 2 H at 2.68–2.92 Å
Li ×4 at 0.8665 0.5507 0.8628; neighbours 4 O at 1.84–1.98 Å
H ×2 at 0.3221 0.2500 0.7971; neighbours 1 K at 2.92 Å
H ×2 at 0.2677 0.2500 0.6974; neighbours 1 K at 2.68 Å
H ×2 at 0.2872 0.7500 0.9466; neighbours 1 O at 0.97 Å
O ×2 at 0.5917 0.7500 0.7840; neighbours 1 O at 1.53 Å, 2 Li at 1.84 Å, 3 K at 2.54–3.46 Å
O ×2 at 0.8087 0.7500 0.6368; neighbours 1 O at 1.53 Å, 2 Li at 1.95 Å, 4 K at 2.61–2.94 Å
O ×2 at 0.1233 0.7500 0.0143; neighbours 1 H at 0.97 Å, 4 Li at 1.87–1.98 Å, 1 K at 3.45 Å
Volume 98.2 Å³ per formula unit, formation energy -10.50 eV per formula unit